Coordination of Ca by I alone, 113 crystal sites (calculated)

6: share 93%. 8: share 4%. 7: share 3%.

---

Coordination of Ca by O alone, 15273 crystal sites

neighbours  share
8           27%
6           25%
7           18%
9           11%
10          8%
12          7%
11          4%
other       1%

---

Coordination of Ca by S alone, 223 crystal sites

neighbours: 4, 6, 7, 8, other
share: 5%, 48%, 21%, 23%, 4%